# Polymorphs of C2H6Si (computed, ±6 kJ/mol)

a) Cc, 89.4 Å³ per formula unit, energy above the lowest 0.5 kJ/mol; a = 9.266 Å, b = 17.075 Å, c = 24.879 Å, β = 92.4 °
   Si: 0 to 3 C at 1.87–1.91 Å, 1 to 4 Si at 2.33–2.37 Å
   H: 1 C at 1.09 Å
   C: 3 H at 1.09 Å, 1 Si at 1.87–1.91 Å

b) P-1, 89.8 Å³ per formula unit, energy above the lowest 2.8 kJ/mol; a = 9.039 Å, b = 9.254 Å, c = 9.723 Å, α = 76.0 °, β = 81.9 °, γ = 65.7 °
   Si: 0 to 3 C at 1.88 Å, 1 to 4 Si at 2.34–2.37 Å
   H: 1 C at 1.09 Å
   C: 3 H at 1.09 Å, 1 Si at 1.88 Å

c) P-1, 90.8 Å³ per formula unit, energy above the lowest 0.0 kJ/mol; a = 9.370 Å, b = 12.723 Å, c = 15.894 Å, α = 85.1 °, β = 88.8 °, γ = 74.2 °
   Si: 1 to 4 Si at 2.35–2.37 Å, 0 to 3 C at 1.87–1.91 Å
   H: 1 C at 1.09 Å
   C: 3 H at 1.09 Å, 1 Si at 1.87–1.91 Å

d) P2_1/c, 90.3 Å³ per formula unit, energy above the lowest 1.3 kJ/mol; a = 9.550 Å, b = 31.830 Å, c = 14.415 Å, β = 98.3 °

e) P-1, 91.4 Å³ per formula unit, energy above the lowest 1.6 kJ/mol; a = 9.833 Å, b = 15.616 Å, c = 16.915 Å, α = 75.9 °, β = 78.7 °, γ = 72.1 °
   Si: 0 to 3 C at 1.87–1.90 Å, 1 to 4 Si at 2.33–2.37 Å
   H: 1 C at 1.09 Å
   C: 3 H at 1.09 Å, 1 Si at 1.87–1.90 Å

f) C2, 90.9 Å³ per formula unit, energy above the lowest 4.1 kJ/mol; a = 16.197 Å, b = 10.926 Å, c = 16.137 Å, β = 116.9 °
   Si: 1 to 4 Si at 2.34–2.36 Å, 0 to 3 C at 1.88 Å
   H: 1 C at 1.09 Å
   C: 3 H at 1.09 Å, 1 Si at 1.88 Å

g) P-1, 91.7 Å³ per formula unit, energy above the lowest 5.4 kJ/mol; a = 10.309 Å, b = 10.323 Å, c = 14.180 Å, α = 76.5 °, β = 88.6 °, γ = 88.7 °
   Si: 1 to 3 C at 1.87–1.90 Å, 1 to 3 Si at 2.34 Å
   H: 1 C at 1.09 Å
   C: 3 H at 1.09 Å, 1 Si at 1.87–1.90 Å

---

# Polymorphs of C2H8ClN (±7 meV/atom)

A) Ibam, 127.1 Å³ per formula unit, relative energy 40 meV/atom; a = 7.205 Å, b = 14.329 Å, c = 9.846 Å
   H: 0 to 1 N at 1.04 Å, 0 to 1 C at 1.09 Å
   C: 3 H at 1.09 Å, 1 N at 1.48 Å
   N: 2 H at 1.04 Å, 2 C at 1.48 Å

B) P2_1/m, 104.0 Å³ per formula unit, relative energy 0 meV/atom; a = 4.403 Å, b = 5.915 Å, c = 7.996 Å, β = 92.4 °
   H: 0 to 1 N at 1.03 Å, 0 to 1 C at 1.09 Å
   C: 2 to 3 H at 1.09 Å, 1 C at 1.51 Å, 0 to 1 N at 1.49 Å
   N: 3 H at 1.03 Å, 1 C at 1.49 Å

---

# Polymorphs of C2H8NO4P (±2 kcal/mol)

a) I-4, 140.1 Å³ per formula unit, energy above the lowest 5.1 kcal/mol
   P: 4 O at 1.48–1.61 Å
   H: 0 to 1 O at 0.98 Å, 0 to 1 N at 1.03 Å, 0 to 1 C at 1.08 Å
   C: 2 H at 1.08 Å, 0 to 1 O at 1.43 Å, 1 C at 1.50 Å, 0 to 1 N at 1.48 Å
   N: 3 H at 1.03 Å, 1 C at 1.48 Å
   O: 0 to 2 P at 1.48–1.61 Å, 0 to 1 H at 0.98 Å, 0 to 1 C at 1.43 Å
b) P2_1/c, 148.3 Å³ per formula unit, energy above the lowest 0.0 kcal/mol
   P: 4 O at 1.49–1.60 Å
   H: 0 to 1 N at 1.04 Å, 0 to 1 C at 1.09 Å, 0 to 1 O at 1.00 Å
   C: 2 H at 1.09 Å, 0 to 1 N at 1.48 Å, 1 C at 1.51 Å, 0 to 1 O at 1.43 Å
   N: 3 H at 1.04 Å, 1 C at 1.48 Å
   O: 1 P at 1.49–1.60 Å, 0 to 1 C at 1.43 Å, 0 to 1 H at 1.00 Å